Relaxed crystal structures (calculated, ±1.2 kcal/mol per atom)

### DyAg2Al
Space group Fm-3m (No. 225), 16 atoms in the conventional cell
Cell: a = 6.763 Å
Dy ×4 at 0.0000 0.0000 0.5000
Al ×4 at 0.5000 0.0000 0.5000
Ag ×8 at 0.2500 0.7500 0.2500
Volume 77.3 Å³ per formula unit, formation energy -29 kcal/mol

### Li2CrTi3O8
Space group R-3m (No. 166), 42 atoms in the conventional cell
Cell: a = 5.891 Å, c = 14.364 Å
Li ×6 at 0.3333 0.6667 0.5425
Ti ×9 at 0.0000 0.5000 0.0000
Cr ×3 at 0.3333 0.6667 0.1667
O ×6 at 0.3333 0.6667 0.9282
O ×18 at 0.1828 0.8172 0.0784
Volume 143.9 Å³ per formula unit, formation energy -946 kcal/mol

### Na6Ti2Sn2Si5SO24
Space group P1 (No. 1), 120 atoms in the conventional cell
Cell: a = 8.853 Å, b = 8.854 Å, c = 21.754 Å, α = 89.78 °, β = 89.92 °, γ = 60.04 °
Na: neighbours 6 to 8 O at 2.26–3.00 Å
Ti: neighbours 6 O at 1.79–2.35 Å
Si: neighbours 4 O at 1.60–1.65 Å
Sn: neighbours 6 O at 1.95–2.30 Å
S: neighbours 4 O at 1.44–1.49 Å
O: neighbours 0 to 1 Si at 1.60–1.65 Å, 0 to 1 Sn at 1.95–2.30 Å, 0 to 3 Na at 2.26–3.00 Å, 0 to 1 Ti at 1.79–2.35 Å, 0 to 1 S at 1.44–1.49 Å
Volume 492.4 Å³ per formula unit, formation energy -2424 kcal/mol

* * *

Relaxed crystal structure (±5 kJ/mol per atom)

### C2H12N10O8S
Space group Fdd2 (No. 43), 264 atoms in the conventional cell
Cell: a = 11.023 Å, b = 30.115 Å, c = 6.711 Å
H ×16 at 0.8845 0.7349 0.6989
H ×16 at 0.8618 0.7304 0.9509
H ×16 at 0.8965 0.6607 0.9638
H ×16 at 0.9437 0.5932 0.8165
H ×16 at 0.0303 0.5918 0.5983
H ×16 at 0.0055 0.7330 0.8577
C ×16 at 0.9822 0.6532 0.6930
S ×8 at 0.2500 0.7500 0.8055
N ×16 at 0.9166 0.7218 0.8311
N ×16 at 0.9130 0.6749 0.8285
N ×16 at 0.0274 0.6807 0.5532
N ×16 at 0.9881 0.6098 0.7059
N ×16 at 0.6035 0.6640 0.9205
O ×16 at 0.6507 0.6266 0.9360
O ×16 at 0.1493 0.7357 0.9359
O ×16 at 0.2103 0.7871 0.6769
O ×16 at 0.6288 0.6887 0.7789
Volume 278.5 Å³ per formula unit, formation energy -1122 kJ/mol